# Relaxed crystal structure (calculated, ±5 kJ/mol per atom)

### Mg4Si7
Space group Pm (No. 6), 22 atoms in the conventional cell
Cell: a = 6.884 Å, b = 3.857 Å, c = 14.579 Å, β = 93.46 °
Mg ×1 at 0.8110 0.0000 0.0652; neighbours 10 Si at 2.92–2.96 Å, 2 Mg at 3.11 Å
Mg ×1 at 0.5566 0.0000 0.4978; neighbours 4 Si at 2.67–2.95 Å, 8 Mg at 3.09–3.36 Å
Mg ×1 at 0.7633 0.5000 0.6651; neighbours 8 Si at 2.84–3.06 Å, 3 Mg at 3.36–3.38 Å
Mg ×1 at 0.3613 0.5000 0.3400; neighbours 8 Si at 2.77–3.14 Å, 5 Mg at 3.23–3.52 Å
Mg ×1 at 0.3296 0.0000 0.1607; neighbours 10 Si at 2.88–2.98 Å, 2 Mg at 3.25 Å
Mg ×1 at 0.7895 0.5000 0.8974; neighbours 8 Si at 2.67–3.04 Å, 3 Mg at 3.11–3.38 Å
Mg ×1 at 0.2531 0.5000 0.5727; neighbours 8 Si at 2.78–2.92 Å, 4 Mg at 3.09–3.52 Å
Mg ×1 at 0.8581 0.5000 0.4185; neighbours 8 Si at 2.76–2.92 Å, 3 Mg at 3.11–3.42 Å
Si ×1 at 0.4944 0.5000 0.0404; neighbours 4 Si at 2.43–2.52 Å, 5 Mg at 2.88–3.00 Å
Si ×1 at 0.1296 0.5000 0.0401; neighbours 4 Si at 2.41–2.51 Å, 5 Mg at 2.90–3.04 Å
Si ×1 at 0.4802 0.0000 0.9293; neighbours 3 Si at 2.52 Å, 3 Mg at 2.93 Å
Si ×1 at 0.1127 0.0000 0.9317; neighbours 3 Si at 2.49–2.53 Å, 3 Mg at 2.93–2.96 Å
Si ×1 at 0.1743 0.0000 0.4383; neighbours 2 Si at 2.36–2.39 Å, 7 Mg at 2.72–2.91 Å
Si ×1 at 0.9352 0.0000 0.5506; neighbours 2 Si at 2.37–2.39 Å, 7 Mg at 2.67–2.92 Å
Si ×1 at 0.0995 0.5000 0.7963; neighbours 3 Si at 2.42–2.46 Å, 2 Mg at 2.67–2.91 Å
Si ×1 at 0.0098 0.5000 0.1919; neighbours 4 Si at 2.41–2.48 Å, 5 Mg at 2.95–3.14 Å
Si ×1 at 0.6479 0.0000 0.3025; neighbours 3 Si at 2.49–2.52 Å, 6 Mg at 2.84–2.95 Å
Si ×1 at 0.4659 0.0000 0.6838; neighbours 3 Si at 2.49 Å, 5 Mg at 2.82–2.86 Å
Si ×1 at 0.4556 0.5000 0.7921; neighbours 3 Si at 2.46–2.50 Å, 2 Mg at 2.69–2.90 Å
Si ×1 at 0.6498 0.5000 0.1944; neighbours 4 Si at 2.43–2.49 Å, 5 Mg at 2.95–2.99 Å
Si ×1 at 0.0123 0.0000 0.2910; neighbours 4 Si at 2.36–2.52 Å, 5 Mg at 2.92–3.13 Å
Si ×1 at 0.1067 0.0000 0.6967; neighbours 4 Si at 2.37–2.49 Å, 4 Mg at 2.87–3.06 Å
Volume 193.2 Å³ per formula unit, formation energy 149 kJ/mol